## Polymorphs of Ti2ReCu (computed, from a machine-learned potential, ±7 meV/atom)

A) P4/mmm, 58.5 Å³ per formula unit, energy above the lowest 8 meV/atom; a = 4.305 Å, c = 3.156 Å
   Ti (0.500, 0.000, 0.500): 4 Re at 2.67 Å, 4 Cu at 2.67 Å, 6 Ti at 3.04–3.16 Å
   Cu (0.000, 0.000, 0.000): 8 Ti at 2.67 Å, 4 Re at 3.04 Å, 2 Cu at 3.16 Å
   Re (0.500, 0.500, 0.000): 8 Ti at 2.67 Å, 4 Cu at 3.04 Å, 2 Re at 3.16 Å
B) Fm-3m, 58.6 Å³ per formula unit, energy above the lowest 0 meV/atom; a = 6.166 Å
   Ti (0.250, 0.250, 0.750): 4 Cu at 2.67 Å, 4 Re at 2.67 Å, 6 Ti at 3.08 Å
   Cu (0.500, 0.000, 0.500): 8 Ti at 2.67 Å, 6 Re at 3.08 Å
   Re (0.000, 0.500, 0.000): 8 Ti at 2.67 Å, 6 Cu at 3.08 Å